## Relaxed crystal structures (computed, ±0.05 eV per atom)

### Mg5Ti
Space group Amm2 (No. 38), 12 atoms in the conventional cell
Cell: a = 5.036 Å, b = 3.133 Å, c = 16.354 Å
Mg ×2 at 0.0000 0.5000 0.5014; neighbours 12 Mg at 3.12–3.22 Å
Mg ×2 at 0.0000 0.0000 0.6714; neighbours 8 Mg at 3.02–3.19 Å, 4 Ti at 3.07 Å
Mg ×2 at 0.0000 0.5000 0.8291; neighbours 10 Mg at 3.02–3.22 Å, 2 Ti at 3.08 Å
Mg ×2 at 0.5000 0.0000 0.8830; neighbours 2 Ti at 3.08 Å, 10 Mg at 3.09–3.31 Å
Mg ×2 at 0.5000 0.0000 0.5611; neighbours 2 Ti at 3.05 Å, 10 Mg at 3.10–3.31 Å
Ti ×2 at 0.5000 0.5000 0.7210; neighbours 10 Mg at 3.05–3.08 Å, 2 Ti at 3.13 Å
Volume 129.0 Å³ per formula unit, formation energy 0.68 eV per formula unit

### Mg7Ti
Space group P-6m2 (No. 187), 8 atoms in the conventional cell
Cell: a = 6.333 Å, c = 4.999 Å
Mg ×3 at 0.5015 0.0030 0.0000; neighbours 10 Mg at 3.11–3.20 Å, 2 Ti at 3.17 Å
Mg ×3 at 0.3222 0.1611 0.5000; neighbours 10 Mg at 3.06–3.27 Å, 2 Ti at 3.06 Å
Mg ×1 at 0.3333 0.6667 0.5000; neighbours 12 Mg at 3.11–3.17 Å
Ti ×1 at 0.0000 0.0000 0.0000; neighbours 12 Mg at 3.06–3.17 Å
Volume 173.6 Å³ per formula unit, formation energy 0.76 eV per formula unit
Same arrangement of atoms: Mg7Ce

### Mg3Ti
Space group Fm-3m (No. 225), 16 atoms in the conventional cell
Cell: a = 6.903 Å
Mg ×4 at 0.5000 0.0000 0.5000; neighbours 8 Mg at 2.99 Å, 6 Ti at 3.45 Å
Mg ×8 at 0.2500 0.7500 0.7500; neighbours 10 Mg at 2.99–3.45 Å, 4 Ti at 2.99 Å
Ti ×4 at 0.5000 0.5000 0.5000; neighbours 14 Mg at 2.99–3.45 Å
Volume 82.2 Å³ per formula unit, formation energy 0.77 eV per formula unit
Same arrangement of atoms: CaAu3, Ba3Eu, Yb3U, BaYb3

### MgTi2
Space group C2/c (No. 15), 12 atoms in the conventional cell
Cell: a = 8.900 Å, b = 5.277 Å, c = 5.522 Å, β = 121.25 °
Mg ×4 at 0.5000 0.5919 0.2500; neighbours 2 Mg at 2.93 Å, 10 Ti at 2.93–3.05 Å
Ti ×8 at 0.6677 0.9141 0.7567; neighbours 7 Ti at 2.88–3.04 Å, 5 Mg at 2.93–3.05 Å
Volume 55.4 Å³ per formula unit, formation energy 0.45 eV per formula unit

## Relaxed crystal structures (±5 kJ/mol per atom)

MgTi5
Space group P-6m2 (No. 187), 6 atoms in the conventional cell
Cell: a = 2.963 Å, c = 14.334 Å
Mg ×1 at 0.0000 0.0000 0.5000
Ti ×2 at 0.3333 0.6667 0.3206
Ti ×2 at 0.0000 0.0000 0.1637
Ti ×1 at 0.3333 0.6667 0.0000
Volume 109.0 Å³ per formula unit, formation energy 33 kJ/mol

---

MgTi
Space group Pmc2_1 (No. 26), 12 atoms in the conventional cell
Cell: a = 4.871 Å, b = 9.132 Å, c = 5.265 Å
Mg ×2 at 0.5000 0.5877 0.9952
Mg ×2 at 0.5000 0.9155 0.0093
Mg ×2 at 0.0000 0.5935 0.3343
Ti ×2 at 0.5000 0.2362 0.0090
Ti ×2 at 0.0000 0.9268 0.3301
Ti ×2 at 0.0000 0.2356 0.3222
Volume 39.0 Å³ per formula unit, formation energy 41 kJ/mol